Crystal structure (calculated, ±0.03 eV/atom)

### Fe5O2F8
Space group P1 (No. 1), 30 atoms in the conventional cell
Cell: a = 4.675 Å, b = 4.677 Å, c = 15.757 Å, α = 89.99 °, β = 89.83 °, γ = 88.78 °
Fe ×1 at 0.0397 0.9631 0.0007; neighbours 1 O at 1.84 Å, 5 F at 1.98–2.13 Å
Fe ×1 at 0.9686 0.0297 0.2006; neighbours 1 O at 1.91 Å, 5 F at 2.04–2.16 Å
Fe ×1 at 0.0184 0.0072 0.4059; neighbours 1 O at 1.81 Å, 5 F at 1.96–2.07 Å
Fe ×1 at 0.0137 0.0022 0.5959; neighbours 5 F at 1.99–2.21 Å, 1 O at 2.01 Å
Fe ×1 at 0.9723 0.0314 0.8008; neighbours 1 O at 1.90 Å, 5 F at 2.05–2.17 Å
Fe ×1 at 0.5012 0.5000 0.0991; neighbours 2 O at 1.85–1.95 Å, 4 F at 2.02–2.07 Å
Fe ×1 at 0.4803 0.4709 0.4989; neighbours 1 O at 1.93 Å, 5 F at 2.08–2.15 Å
Fe ×1 at 0.5138 0.4944 0.2917; neighbours 1 O at 1.94 Å, 5 F at 2.05–2.20 Å
Fe ×1 at 0.5125 0.4951 0.7075; neighbours 1 O at 2.00 Å, 5 F at 2.02–2.20 Å
Fe ×1 at 0.5044 0.4991 0.9012; neighbours 2 O at 1.83–1.98 Å, 4 F at 2.02–2.09 Å
O ×1 at 0.1957 0.1800 0.4932; neighbours 3 Fe at 1.81–2.01 Å
O ×1 at 0.6796 0.3228 0.1904; neighbours 3 Fe at 1.85–1.94 Å
O ×1 at 0.6845 0.3212 0.8122; neighbours 3 Fe at 1.83–2.00 Å
O ×1 at 0.3204 0.6819 0.0011; neighbours 3 Fe at 1.84–1.98 Å
F ×1 at 0.1976 0.1995 0.0933; neighbours 3 Fe at 1.98–2.16 Å
F ×1 at 0.1909 0.1929 0.3043; neighbours 3 Fe at 2.00–2.10 Å
F ×1 at 0.2005 0.2038 0.7008; neighbours 3 Fe at 2.02–2.10 Å
F ×1 at 0.2001 0.1996 0.9088; neighbours 3 Fe at 1.98–2.17 Å
F ×1 at 0.7143 0.2884 0.0012; neighbours 3 Fe at 2.07–2.13 Å
F ×1 at 0.7034 0.2895 0.3953; neighbours 3 Fe at 1.96–2.10 Å
F ×1 at 0.7011 0.2969 0.6019; neighbours 3 Fe at 1.99–2.09 Å
F ×1 at 0.2817 0.7211 0.1902; neighbours 3 Fe at 2.03–2.20 Å
F ×1 at 0.3011 0.6896 0.3910; neighbours 3 Fe at 1.98–2.15 Å
F ×1 at 0.3069 0.6891 0.6032; neighbours 3 Fe at 1.99–2.10 Å
F ×1 at 0.2850 0.7196 0.8114; neighbours 3 Fe at 2.02–2.20 Å
F ×1 at 0.8017 0.8041 0.0932; neighbours 3 Fe at 1.99–2.15 Å
F ×1 at 0.7939 0.7812 0.4913; neighbours 3 Fe at 2.02–2.21 Å
F ×1 at 0.8105 0.8146 0.3064; neighbours 3 Fe at 2.07–2.09 Å
F ×1 at 0.8034 0.8039 0.9088; neighbours 3 Fe at 1.98–2.16 Å
F ×1 at 0.8028 0.8072 0.6994; neighbours 3 Fe at 2.02–2.12 Å
Volume 172.2 Å³ per formula unit, formation energy −2.276 eV/atom